Crystal structures (calculated, ±5 kJ/mol per atom)

LiZnBO3
Space group P-1 (No. 2), 24 atoms in the conventional cell
Cell: a = 4.804 Å, b = 5.027 Å, c = 11.481 Å, α = 94.50 °, β = 99.39 °, γ = 95.48 °
Li ×1; neighbours 6 O at 1.97–2.10 Å
Li ×2; neighbours 5 O at 2.02–2.18 Å
Li ×1; neighbours 6 O at 2.10–2.12 Å
Zn ×2; neighbours 2 O at 1.91–2.12 Å
Zn ×2; neighbours 3 O at 1.97–2.25 Å
B ×2; neighbours 2 O at 1.35–1.41 Å
B ×2; neighbours 2 O at 1.34–1.41 Å
O ×2; neighbours 1 B at 1.35 Å, 1 Zn at 1.97 Å, 2 Li at 2.02–2.11 Å
O ×2; neighbours 1 B at 1.34 Å, 1 Zn at 1.91 Å, 2 Li at 2.02–2.10 Å
O ×2; neighbours 1 B at 1.41 Å, 1 O at 1.50 Å, 2 Li at 2.02–2.12 Å
O ×2; neighbours 1 B at 1.41 Å, 1 O at 1.48 Å, 2 Li at 2.12–2.18 Å
O ×2; neighbours 1 O at 1.50 Å, 2 Li at 1.97–2.18 Å, 1 Zn at 2.12 Å
O ×2; neighbours 1 O at 1.48 Å, 2 Zn at 2.08–2.25 Å, 1 Li at 2.10 Å
Volume 67.8 Å³ per formula unit, formation energy −758 kJ/mol

---

Li2AuSn2
Space group I4_1/amd (No. 141), 20 atoms in the conventional cell
Cell: a = 4.526 Å, c = 19.453 Å
Li ×8; neighbours 2 Au at 2.69 Å, 7 Sn at 2.95–3.20 Å, 2 Li at 2.99 Å
Sn ×8; neighbours 2 Au at 2.71 Å, 2 Sn at 2.94 Å, 7 Li at 2.95–3.20 Å
Au ×4; neighbours 4 Li at 2.69 Å, 4 Sn at 2.71 Å
Volume 99.6 Å³ per formula unit, formation energy −215 kJ/mol
Same arrangement of atoms: Li2CuSn2

---

Ta6Cr3Fe3C2
Space group Imm2 (No. 44), 56 atoms in the conventional cell
Cell: a = 8.055 Å, b = 8.073 Å, c = 11.413 Å
Ta ×2; neighbours 2 C at 2.17 Å, 2 Fe at 2.78 Å, 4 Cr at 2.89 Å, 8 Ta at 2.99–3.13 Å
Ta ×2; neighbours 2 C at 2.15 Å, 4 Fe at 2.79–2.88 Å, 2 Cr at 2.89 Å, 8 Ta at 3.00–3.12 Å
Ta ×8; neighbours 2 C at 2.16 Å, 3 Fe at 2.79–2.90 Å, 3 Cr at 2.88 Å, 8 Ta at 2.99–3.13 Å
Ta ×2; neighbours 2 C at 2.16 Å, 4 Fe at 2.77–2.90 Å, 2 Cr at 2.88 Å, 8 Ta at 3.00–3.12 Å
Ta ×2; neighbours 2 C at 2.16 Å, 4 Cr at 2.77–2.91 Å, 2 Fe at 2.90 Å, 8 Ta at 2.99–3.12 Å
Ta ×8; neighbours 2 C at 2.16 Å, 3 Fe at 2.76–2.90 Å, 3 Cr at 2.78–2.90 Å, 8 Ta at 2.99–3.12 Å
Cr ×4; neighbours 5 Fe at 2.42–2.44 Å, 1 Cr at 2.44 Å, 6 Ta at 2.88–2.91 Å
Cr ×4; neighbours 4 Fe at 2.43–2.46 Å, 2 Cr at 2.45 Å, 6 Ta at 2.88–2.90 Å
Cr ×4; neighbours 4 Cr at 2.44–2.55 Å, 2 Fe at 2.55 Å, 6 Ta at 2.77–2.90 Å
Fe ×4; neighbours 5 Cr at 2.44–2.55 Å, 1 Fe at 2.54 Å, 6 Ta at 2.76–2.90 Å
Fe ×4; neighbours 3 Cr at 2.42 Å, 3 Fe at 2.50 Å, 6 Ta at 2.79–2.90 Å
Fe ×4; neighbours 3 Cr at 2.44 Å, 3 Fe at 2.51 Å, 6 Ta at 2.78–2.90 Å
C ×4; neighbours 6 Ta at 2.16 Å
C ×4; neighbours 6 Ta at 2.15 Å
Volume 185.6 Å³ per formula unit, formation energy −467 kJ/mol

---

PdC2ClO2
Space group I-42d (No. 122), 96 atoms in the conventional cell
Cell: a = 13.688 Å, c = 10.417 Å
Pd ×16; neighbours 2 C at 1.96 Å, 2 Cl at 2.46–2.49 Å
C ×16; neighbours 1 O at 1.13 Å, 1 Pd at 1.97 Å
C ×16; neighbours 1 O at 1.13 Å, 1 Pd at 1.96 Å
Cl ×16; neighbours 2 Pd at 2.46–2.49 Å
O ×16; neighbours 1 C at 1.13 Å
O ×16; neighbours 1 C at 1.13 Å
Volume 122.0 Å³ per formula unit, formation energy −328 kJ/mol